# Relaxed crystal structures (computed, ±0.05 eV per atom)

Li2Ti3SnO8
Space group P2_13 (No. 198), 56 atoms in the conventional cell
Cell: a = 8.673 Å
Li ×4 at 0.6305 0.3695 0.8695; neighbours 6 O at 2.28–2.30 Å
Li ×4 at 0.7555 0.2555 0.2445; neighbours 4 O at 2.08–2.13 Å
Ti ×12 at 0.6342 0.1120 0.6142; neighbours 6 O at 1.87–2.15 Å
Sn ×4 at 0.4773 0.0227 0.9773; neighbours 4 O at 2.12–2.23 Å
O ×12 at 0.5812 0.6297 0.8873; neighbours 2 Ti at 1.87–1.97 Å, 2 Li at 2.13–2.30 Å
O ×4 at 0.6169 0.1169 0.3831; neighbours 3 Ti at 2.01 Å, 1 Li at 2.08 Å
O ×12 at 0.6118 0.6708 0.3324; neighbours 2 Ti at 1.89–1.94 Å, 1 Sn at 2.23 Å, 1 Li at 2.28 Å
O ×4 at 0.6185 0.8815 0.1185; neighbours 1 Sn at 2.12 Å, 3 Ti at 2.15 Å
Volume 163.1 Å³ per formula unit, formation energy -38.67 eV per formula unit

HgIn2Pb
Space group Pmmm (No. 47), 4 atoms in the conventional cell
Cell: a = 4.571 Å, b = 4.717 Å, c = 4.785 Å
In ×1 at 0.0000 0.0000 0.0000; neighbours 4 Pb at 3.28 Å, 4 Hg at 3.31 Å, 4 In at 3.36 Å
In ×1 at 0.0000 0.5000 0.5000; neighbours 4 Hg at 3.28 Å, 4 Pb at 3.31 Å, 4 In at 3.36 Å
Hg ×1 at 0.5000 0.0000 0.5000; neighbours 8 In at 3.28–3.31 Å, 4 Pb at 3.36 Å
Pb ×1 at 0.5000 0.5000 0.0000; neighbours 8 In at 3.28–3.31 Å, 4 Hg at 3.36 Å
Volume 103.2 Å³ per formula unit, formation energy 0.05 eV per formula unit

Li4Fe3V3W2O16
Space group P1 (No. 1), 28 atoms in the conventional cell
Cell: a = 5.871 Å, b = 5.888 Å, c = 9.648 Å, α = 90.17 °, β = 90.67 °, γ = 119.84 °
Li ×1 at 0.6669 0.3322 0.0932; neighbours 4 O at 1.96–2.03 Å
Li ×1 at 0.9947 0.9936 0.0113; neighbours 4 O at 1.80–2.01 Å
Li ×1 at 0.0079 0.9931 0.5156; neighbours 4 O at 1.80–2.10 Å
Li ×1 at 0.3362 0.6669 0.5924; neighbours 4 O at 1.91–1.96 Å
V ×1 at 0.8152 0.6523 0.7800; neighbours 6 O at 1.92–2.17 Å
V ×1 at 0.1647 0.8222 0.2852; neighbours 6 O at 1.94–2.14 Å, 1 V at 2.87 Å
V ×1 at 0.6568 0.8274 0.2864; neighbours 6 O at 1.94–2.14 Å, 1 V at 2.87 Å
Fe ×1 at 0.3390 0.1669 0.7867; neighbours 6 O at 1.92–2.24 Å
Fe ×1 at 0.8287 0.1736 0.7843; neighbours 6 O at 1.93–2.26 Å
Fe ×1 at 0.1838 0.3460 0.2848; neighbours 6 O at 1.96–2.15 Å
W ×1 at 0.6736 0.3269 0.5136; neighbours 6 O at 1.87–2.03 Å
W ×1 at 0.3312 0.6623 0.0097; neighbours 6 O at 1.81–2.08 Å
O ×1 at 0.3451 0.1755 0.4069; neighbours 1 W at 1.95 Å, 1 Li at 2.03 Å, 1 Fe at 2.05 Å, 1 V at 2.14 Å
O ×1 at 0.5164 0.0399 0.6319; neighbours 1 W at 1.87 Å, 1 Li at 1.94 Å, 2 Fe at 2.15 Å
O ×1 at 0.6707 0.3379 0.8897; neighbours 1 V at 1.93 Å, 2 Fe at 1.93 Å, 1 Li at 1.96 Å
O ×1 at 0.9956 0.9962 0.7018; neighbours 1 Li at 1.80 Å, 1 V at 1.92 Å, 2 Fe at 1.92 Å
O ×1 at 0.9972 0.9986 0.1975; neighbours 1 Li at 1.80 Å, 2 V at 1.94 Å, 1 Fe at 1.96 Å
O ×1 at 0.8353 0.1794 0.4081; neighbours 1 W at 1.88 Å, 1 Li at 2.10 Å, 1 V at 2.14 Å, 1 Fe at 2.15 Å
O ×1 at 0.5320 0.4949 0.6459; neighbours 1 V at 1.93 Å, 1 Li at 1.94 Å, 1 W at 2.03 Å, 1 Fe at 2.18 Å
O ×1 at 0.9652 0.4989 0.6409; neighbours 1 W at 1.92 Å, 1 Li at 1.96 Å, 1 V at 2.05 Å, 1 Fe at 2.18 Å
O ×1 at 0.1679 0.3416 0.9279; neighbours 1 W at 1.81 Å, 1 Li at 1.96 Å, 2 Fe at 2.20–2.23 Å
O ×1 at 0.8210 0.6571 0.4047; neighbours 1 W at 2.00 Å, 1 Li at 2.02 Å, 2 V at 2.04–2.11 Å
O ×1 at 0.0400 0.5246 0.1587; neighbours 1 V at 1.95 Å, 1 Li at 1.99 Å, 1 Fe at 2.04 Å, 1 W at 2.08 Å
O ×1 at 0.4811 0.5188 0.1548; neighbours 1 Fe at 1.99 Å, 1 Li at 1.99 Å, 1 V at 2.02 Å, 1 W at 2.04 Å
O ×1 at 0.3382 0.6727 0.3939; neighbours 1 Li at 1.91 Å, 2 V at 1.94 Å, 1 Fe at 1.97 Å
O ×1 at 0.1568 0.8078 0.9172; neighbours 1 W at 1.85 Å, 1 Li at 1.99 Å, 1 V at 2.17 Å, 1 Fe at 2.24 Å
O ×1 at 0.4822 0.9550 0.1560; neighbours 2 V at 1.98–2.06 Å, 1 Li at 2.03 Å, 1 W at 2.05 Å
O ×1 at 0.6427 0.8097 0.9151; neighbours 1 W at 1.84 Å, 1 Li at 2.01 Å, 1 V at 2.13 Å, 1 Fe at 2.26 Å
Volume 289.3 Å³ per formula unit, formation energy -61.67 eV per formula unit

P2Te2O9
Space group Cc (No. 9), 52 atoms in the conventional cell
Cell: a = 5.331 Å, b = 13.536 Å, c = 9.472 Å, β = 103.78 °
Te ×4 at 0.1553 0.7906 0.4349; neighbours 5 O at 1.89–2.22 Å
Te ×4 at 0.9286 0.5294 0.2000; neighbours 5 O at 1.91–2.11 Å
P ×4 at 0.9009 0.9034 0.1399; neighbours 4 O at 1.53 Å
P ×4 at 0.4625 0.6835 0.2327; neighbours 4 O at 1.53 Å
O ×4 at 0.9063 0.7952 0.0945; neighbours 1 P at 1.53 Å, 1 Te at 2.11 Å
O ×4 at 0.4460 0.7846 0.3019; neighbours 1 P at 1.53 Å, 1 Te at 2.22 Å
O ×4 at 0.9116 0.8106 0.5656; neighbours 1 P at 1.54 Å, 1 Te at 2.02 Å
O ×4 at 0.9754 0.9088 0.3073; neighbours 1 P at 1.54 Å, 1 Te at 2.09 Å
O ×4 at 0.3792 0.8918 0.5289; neighbours 2 Te at 1.89 Å
O ×4 at 0.2600 0.6160 0.2741; neighbours 1 P at 1.53 Å, 1 Te at 2.10 Å
O ×4 at 0.6292 0.9462 0.0796; neighbours 1 P at 1.54 Å, 1 Te at 2.07 Å
O ×4 at 0.0957 0.9651 0.0811; neighbours 1 P at 1.54 Å, 1 Te at 2.06 Å
O ×4 at 0.7351 0.6403 0.2886; neighbours 1 P at 1.54 Å, 1 Te at 2.11 Å
Volume 166.0 Å³ per formula unit, formation energy -23.87 eV per formula unit